## Crystal structures of Rb3TmO3 (computed, ±1.1 kcal/mol)

A) C2/m, 161.9 Å³ per formula unit, energy above the lowest 1.9 kcal/mol; a = 7.611 Å, b = 12.099 Å, c = 7.122 Å, β = 99.1 °
   Rb (0.639, 0.000, 0.861): 5 O at 2.63–3.11 Å
   Rb (0.500, 0.702, 0.000): 6 O at 2.78–3.45 Å
   Rb (0.500, 0.240, 0.500): 6 O at 2.85–3.46 Å
   Tm (0.821, 0.000, 0.352): 4 O at 2.07–2.17 Å
   O (0.900, 0.000, 0.658): 2 Tm at 2.14–2.17 Å, 5 Rb at 2.63–3.46 Å
   O (0.692, 0.140, 0.232): 1 Tm at 2.07 Å, 6 Rb at 2.78–3.17 Å

B) P2_1/c, 161.8 Å³ per formula unit, energy above the lowest 0.0 kcal/mol; a = 7.645 Å, b = 7.262 Å, c = 11.674 Å, β = 93.1 °
   Rb (0.643, 0.839, 0.077): 4 O at 2.74–2.95 Å
   Rb (0.068, 0.124, 0.161): 6 O at 2.77–3.54 Å
   Rb (0.620, 0.305, 0.189): 5 O at 2.69–3.23 Å
   Tm (0.160, 0.592, 0.071): 4 O at 2.06–2.17 Å
   O (0.257, 0.857, 0.052): 1 Tm at 2.08 Å, 6 Rb at 2.77–3.42 Å
   O (0.882, 0.548, 0.092): 2 Tm at 2.16 Å, 4 Rb at 2.79–3.47 Å
   O (0.297, 0.449, 0.199): 1 Tm at 2.06 Å, 5 Rb at 2.69–3.54 Å

---

## Crystal structures of Rb3TmS3O12 (±7 meV/atom)

A) Cc, 307.8 Å³ per formula unit, energy above the lowest 300 meV/atom; a = 11.128 Å, b = 15.178 Å, c = 9.024 Å, β = 126.1 °
   Rb: 10 to 11 O at 2.76–3.63 Å
   Tm: 7 O at 2.21–2.41 Å
   S: 3 to 4 O at 1.45–1.54 Å
   O: 0 to 1 S at 1.45–1.54 Å, 0 to 1 Tm at 2.21–2.41 Å, 1 to 4 Rb at 2.76–3.63 Å

B) Cc, 302.6 Å³ per formula unit, energy above the lowest 0 meV/atom; a = 10.498 Å, b = 15.118 Å, c = 9.248 Å, β = 124.4 °
   Rb: 8 to 11 O at 2.79–3.75 Å
   Tm: 7 O at 2.18–2.43 Å
   S: 4 O at 1.45–1.50 Å
   O: 1 S at 1.45–1.50 Å, 0 to 1 Tm at 2.18–2.43 Å, 1 to 3 Rb at 2.79–3.75 Å

---

## Crystal structures of Rb3YF6 (±6 kJ/mol)

1) Fm-3m, 214.7 Å³ per formula unit, energy above the lowest 0.0 kJ/mol
   Rb: 12 F at 3.37 Å
   Rb: 6 F at 2.60 Å
   Y: 6 F at 2.15 Å
   F: 1 Y at 2.15 Å, 5 Rb at 2.60–3.37 Å
2) I4/mmm, 231.5 Å³ per formula unit, energy above the lowest 45.1 kJ/mol
   Rb: 8 F at 2.74–3.49 Å
   Rb: 2 F at 2.57 Å
   Y: 6 F at 2.14–2.19 Å
   F: 1 Y at 2.14 Å, 2 Rb at 2.74 Å
   F: 1 Y at 2.19 Å, 5 Rb at 2.57–3.49 Å

---

## Crystal structures of Rb3Yb (±3 kJ/mol)

a) I4/mmm, 290.5 Å³ per formula unit, relative energy 0.4 kJ/mol
   Rb: 10 Rb at 4.55–5.38 Å, 4 Yb at 4.55 Å
   Rb: 8 Rb at 4.55 Å
   Yb: 8 Rb at 4.55 Å
b) P6_3/mmc, 291.4 Å³ per formula unit, relative energy 0.0 kJ/mol
   Rb: 8 Rb at 4.56–4.81 Å, 4 Yb at 4.65–4.69 Å
   Yb: 12 Rb at 4.65–4.69 Å

---

## Crystal structures of Rb4C (±7 meV/atom)

a) Immm, 270.5 Å³ per formula unit, energy above the lowest 0 meV/atom; a = 4.119 Å, b = 9.639 Å, c = 13.628 Å
   Rb (0.500, 0.251, 0.500): 2 C at 3.16 Å, 10 Rb at 3.67–5.13 Å
   Rb (0.000, 0.000, 0.204): 2 C at 3.46 Å, 12 Rb at 3.67–5.39 Å
   C (0.000, 0.500, 0.500): 8 Rb at 3.16–3.46 Å

b) Immm, 275.0 Å³ per formula unit, energy above the lowest 8 meV/atom; a = 4.107 Å, b = 11.562 Å, c = 11.585 Å
   Rb (0.500, 0.000, 0.723): 2 C at 3.30 Å, 13 Rb at 3.63–5.48 Å
   Rb (0.000, 0.721, 0.000): 2 C at 3.28 Å, 13 Rb at 3.63–5.48 Å
   C (0.500, 0.500, 0.000): 8 Rb at 3.28–3.30 Å

---

## Crystal structures of Rb4CO4 (±1.4 kcal/mol)

a) P-43m, 169.4 Å³ per formula unit, energy above the lowest 21.1 kcal/mol
   Rb: 6 O at 2.62–3.30 Å, 1 C at 2.73 Å
   C: 4 O at 1.43 Å, 4 Rb at 2.73 Å
   O: 1 C at 1.43 Å, 6 Rb at 2.62–3.30 Å

b) P-43m, 169.8 Å³ per formula unit, energy above the lowest 21.1 kcal/mol
   Rb: 6 O at 2.62–3.31 Å, 1 C at 2.72 Å
   C: 4 O at 1.43 Å, 4 Rb at 2.72 Å
   O: 1 C at 1.43 Å, 6 Rb at 2.62–3.31 Å

c) I-42m, 208.8 Å³ per formula unit, energy above the lowest 9.4 kcal/mol
   Rb: 5 O at 2.69–2.93 Å
   C: 4 O at 1.43 Å
   O: 1 C at 1.43 Å, 5 Rb at 2.69–2.93 Å

d) Cm, 181.3 Å³ per formula unit, energy above the lowest 13.3 kcal/mol
   Rb: 4 to 5 O at 2.61–3.06 Å
   C: 4 O at 1.42–1.43 Å
   O: 1 C at 1.42–1.43 Å, 4 to 6 Rb at 2.61–3.06 Å

e) I-4, 161.2 Å³ per formula unit, energy above the lowest 3.7 kcal/mol
   Rb: 6 O at 2.62–3.43 Å
   C: 4 O at 1.42 Å
   O: 1 C at 1.42 Å, 6 Rb at 2.62–3.43 Å

f) Cmm2, 169.8 Å³ per formula unit, energy above the lowest 21.1 kcal/mol
   Rb: 6 O at 2.62–3.32 Å, 1 C at 2.73 Å
   C: 4 O at 1.43 Å, 4 Rb at 2.73 Å
   O: 1 C at 1.43 Å, 6 Rb at 2.62–3.32 Å

g) I222, 170.5 Å³ per formula unit, energy above the lowest 4.9 kcal/mol
   Rb: 5 O at 2.66–2.90 Å
   C: 4 O at 1.43 Å
   O: 1 C at 1.43 Å, 5 Rb at 2.66–2.90 Å

h) P2_1, 169.1 Å³ per formula unit, energy above the lowest 0.0 kcal/mol
   Rb: 4 to 7 O at 2.69–3.53 Å
   C: 4 O at 1.41–1.44 Å
   O: 1 C at 1.41–1.44 Å, 5 to 6 Rb at 2.69–3.53 Å